# Crystal structures of Na3MgCo5O10 (computed, from a machine-learned potential, ±12 kJ/mol)

1) P1, 179.7 Å³ per formula unit, energy above the lowest 0.0 kJ/mol
   Na: 6 O at 2.17–2.50 Å
   Mg: 6 O at 2.10–2.50 Å
   Co: 6 O at 1.88–2.03 Å
   O: 3 Co at 1.88–2.03 Å, 1 to 2 Na at 2.17–2.50 Å, 0 to 1 Mg at 2.10–2.50 Å
2) P1, 179.6 Å³ per formula unit, energy above the lowest 16.0 kJ/mol
   Na: 6 O at 2.19–2.44 Å
   Mg: 6 O at 2.12–2.35 Å
   Co: 6 O at 1.87–1.99 Å
   O: 3 Co at 1.87–1.99 Å, 1 to 2 Na at 2.19–2.44 Å, 0 to 1 Mg at 2.12–2.35 Å

* * *

# Crystal structures of Na3MgCu2O4 (±6 kJ/mol)

A) Cm, 132.3 Å³ per formula unit, relative energy 113.7 kJ/mol
   Na: 4 to 5 O at 2.25–2.73 Å
   Mg: 4 O at 1.91–2.12 Å
   Cu: 2 to 4 O at 1.77–2.07 Å
   O: 0 to 2 Cu at 1.77–2.07 Å, 0 to 2 Mg at 1.91–2.12 Å, 3 to 4 Na at 2.25–2.73 Å
B) Cm, 129.4 Å³ per formula unit, relative energy 0.0 kJ/mol
   Na: 4 to 5 O at 2.24–2.94 Å
   Mg: 4 O at 1.93–1.97 Å
   Cu: 2 to 4 O at 1.78–2.02 Å
   O: 1 to 2 Cu at 1.78–2.02 Å, 3 to 4 Na at 2.24–2.94 Å, 0 to 2 Mg at 1.93–1.97 Å

* * *

# Crystal structures of Na3MgGeP3O12 (±3 kcal/mol)

A) Cc, 229.7 Å³ per formula unit, energy above the lowest 0.0 kcal/mol; a = 14.639 Å, b = 8.612 Å, c = 8.699 Å, β = 123.1 °
   Na: 5 to 8 O at 2.23–2.63 Å
   Mg: 6 O at 1.92–2.11 Å
   Ge: 6 O at 1.87–1.94 Å
   P: 4 O at 1.48–1.60 Å
   O: 1 P at 1.48–1.60 Å, 0 to 1 Mg at 1.92–2.11 Å, 1 to 2 Na at 2.23–2.63 Å, 0 to 1 Ge at 1.87–1.94 Å

B) Cc, 225.2 Å³ per formula unit, energy above the lowest 0.7 kcal/mol; a = 14.917 Å, b = 8.593 Å, c = 21.084 Å, β = 90.6 °
   Na: 6 to 9 O at 2.24–3.04 Å
   Mg: 6 O at 1.89–2.10 Å
   Ge: 6 O at 1.85–1.98 Å
   P: 4 O at 1.47–1.59 Å
   O: 1 P at 1.47–1.59 Å, 0 to 1 Mg at 1.89–2.10 Å, 1 to 3 Na at 2.24–3.04 Å, 0 to 1 Ge at 1.85–1.98 Å

* * *

# Crystal structures of Na3MgMoO3F3 (±1.7 kcal/mol)

1) P1, 138.1 Å³ per formula unit, energy above the lowest 23.4 kcal/mol
   Na: 3 O at 2.18–2.55 Å, 3 F at 2.30–2.62 Å
   Mg: 3 O at 1.99–2.16 Å, 3 F at 2.01–2.06 Å
   Mo: 3 O at 1.86–1.98 Å, 3 F at 2.24–2.33 Å
   O: 1 Mo at 1.86–1.98 Å, 1 Mg at 1.99–2.16 Å, 3 Na at 2.18–2.55 Å
   F: 1 Mg at 2.01–2.06 Å, 3 Na at 2.30–2.62 Å, 1 Mo at 2.24–2.33 Å

2) P1, 135.5 Å³ per formula unit, energy above the lowest 6.0 kcal/mol
   Na: 3 F at 2.21–2.44 Å, 2 to 3 O at 2.25–2.61 Å
   Mg: 2 F at 1.98–2.05 Å, 3 O at 1.99–2.10 Å
   Mo: 3 O at 1.85–1.96 Å, 3 F at 2.09–2.36 Å
   O: 1 Mo at 1.85–1.96 Å, 1 Mg at 1.99–2.10 Å, 2 to 3 Na at 2.25–2.61 Å
   F: 1 Mo at 2.09–2.36 Å, 3 Na at 2.21–2.44 Å, 0 to 1 Mg at 1.98–2.05 Å

3) P1, 141.0 Å³ per formula unit, energy above the lowest 0.0 kcal/mol
   Na: 3 F at 2.15–2.62 Å, 3 O at 2.34–2.68 Å
   Mg: 3 F at 1.96–2.09 Å, 3 O at 2.05–2.14 Å
   Mo: 3 O at 1.80–1.89 Å, 1 F at 2.23 Å
   O: 1 Mo at 1.80–1.89 Å, 1 Mg at 2.05–2.14 Å, 3 Na at 2.34–2.68 Å
   F: 1 Mg at 1.96–2.09 Å, 3 Na at 2.15–2.62 Å, 0 to 1 Mo at 2.23 Å

4) P1, 169.0 Å³ per formula unit, energy above the lowest 9.4 kcal/mol
   Na: 2 to 3 F at 2.17–2.36 Å, 2 to 3 O at 2.29–2.85 Å
   Mg: 3 F at 1.91–2.01 Å, 2 O at 2.01–2.03 Å
   Mo: 3 O at 1.78–1.82 Å, 1 F at 2.33 Å
   O: 1 Mo at 1.78–1.82 Å, 0 to 1 Mg at 2.01–2.03 Å, 2 to 3 Na at 2.29–2.85 Å
   F: 1 Mg at 1.91–2.01 Å, 2 to 3 Na at 2.17–2.36 Å, 0 to 1 Mo at 2.33 Å